Relaxed crystal structures (calculated, machine-learned potential, ±1.2 kcal/mol per atom)

### ZrGeO2
Space group C2 (No. 5), 32 atoms in the conventional cell
Cell: a = 11.463 Å, b = 7.032 Å, c = 6.817 Å, β = 125.86 °
Zr ×4 at 0.2625 0.6382 0.5482; neighbours 6 O at 2.14–2.34 Å, 1 Ge at 2.72 Å
Zr ×2 at 0.0000 0.4179 0.5000; neighbours 6 O at 2.10–2.24 Å
Zr ×2 at 0.5000 0.9254 0.0000; neighbours 6 O at 2.03–2.21 Å
Ge ×4 at 0.6078 0.5179 0.9886; neighbours 1 O at 2.00 Å, 2 Ge at 2.42–2.57 Å, 1 Zr at 2.72 Å
Ge ×4 at 0.1119 0.8083 0.7117; neighbours 1 O at 1.99 Å, 2 Ge at 2.42–2.50 Å
O ×4 at 0.7836 0.3566 0.3512; neighbours 3 Zr at 2.10–2.26 Å
O ×4 at 0.9982 0.2263 0.7470; neighbours 1 Ge at 2.00 Å, 3 Zr at 2.17–2.29 Å
O ×4 at 0.7295 0.9316 0.2817; neighbours 1 Ge at 1.99 Å, 3 Zr at 2.17–2.34 Å
O ×4 at 0.0308 0.5997 0.2641; neighbours 3 Zr at 2.03–2.24 Å
Volume 55.7 Å³ per formula unit, formation energy -208 kcal/mol

### ZrGeO4
Space group I4_1/a (No. 88), 24 atoms in the conventional cell, origin choice 2
Cell: a = 4.850 Å, c = 10.509 Å
Zr ×4 at 0.5000 0.7500 0.6250; neighbours 8 O at 2.14–2.25 Å
Ge ×4 at 0.0000 0.2500 0.6250; neighbours 4 O at 1.76 Å
O ×16 at 0.8287 0.9834 0.7073; neighbours 1 Ge at 1.76 Å, 2 Zr at 2.14–2.25 Å
Volume 61.8 Å³ per formula unit, formation energy -406 kcal/mol

### Os2Ge3
Space group P-4c2 (No. 116), 20 atoms in the conventional cell
Cell: a = 5.751 Å, c = 9.257 Å
Ge ×8 at 0.2169 0.3509 0.5853; neighbours 5 Os at 2.39–3.09 Å
Ge ×4 at 0.1708 0.1708 0.2500; neighbours 5 Os at 2.43–2.70 Å, 1 Ge at 2.78 Å
Os ×4 at 0.0000 0.5000 0.8757; neighbours 8 Ge at 2.43–3.09 Å, 4 Os at 3.10 Å
Os ×2 at 0.5000 0.5000 0.7500; neighbours 6 Ge at 2.39–2.68 Å, 4 Os at 3.10 Å
Os ×2 at 0.0000 0.0000 0.5000; neighbours 8 Ge at 2.50–2.70 Å, 4 Os at 3.10 Å
Volume 76.5 Å³ per formula unit, formation energy -8 kcal/mol

### OsGe2
Space group C2/m (No. 12), 12 atoms in the conventional cell
Cell: a = 8.976 Å, b = 3.092 Å, c = 7.654 Å, β = 119.30 °
Ge ×4 at 0.8569 0.0000 0.4689; neighbours 3 Ge at 2.37–2.68 Å, 3 Os at 2.50–2.58 Å
Ge ×4 at 0.1008 0.5000 0.8878; neighbours 5 Os at 2.57–2.69 Å, 2 Ge at 2.83 Å
Os ×4 at 0.6545 0.5000 0.2005; neighbours 8 Ge at 2.50–2.69 Å, 3 Os at 2.96–3.09 Å
Volume 46.3 Å³ per formula unit, formation energy -6 kcal/mol

### Pr3Os4Ge13
Space group Pm-3n (No. 223), 40 atoms in the conventional cell
Cell: a = 9.064 Å
Pr ×6 at 0.5000 0.0000 0.2500; neighbours 4 Os at 3.20 Å, 12 Ge at 3.22–3.24 Å, 2 Pr at 4.53 Å
Ge ×2 at 0.0000 0.0000 0.0000
Ge ×24 at 0.2935 0.8553 0.0000; neighbours 2 Os at 2.49 Å, 1 Ge at 2.62 Å, 3 Pr at 3.22–3.24 Å
Os ×8 at 0.2500 0.7500 0.2500; neighbours 6 Ge at 2.49 Å, 3 Pr at 3.20 Å
Volume 372.3 Å³ per formula unit, formation energy -170 kcal/mol

### Sc4Os7Ge6
Space group Im-3m (No. 229), 34 atoms in the conventional cell
Cell: a = 8.106 Å
Sc ×8 at 0.2500 0.2500 0.7500; neighbours 8 Os at 2.87–3.51 Å, 6 Ge at 2.90 Å, 6 Sc at 4.05 Å
Ge ×12 at 0.0000 0.0000 0.6947; neighbours 5 Os at 2.47–2.57 Å, 4 Sc at 2.90 Å
Os ×12 at 0.0000 0.5000 0.2500; neighbours 4 Ge at 2.57 Å, 4 Os at 2.87 Å, 4 Sc at 2.87 Å
Os ×2 at 0.5000 0.5000 0.5000; neighbours 6 Ge at 2.47 Å, 8 Sc at 3.51 Å
Volume 266.4 Å³ per formula unit, formation energy -182 kcal/mol